## Crystal structures (computed, ±0.05 eV per atom)

### NdH2P2O8
Space group P2_1 (No. 4), 52 atoms in the conventional cell
Cell: a = 6.634 Å, b = 7.051 Å, c = 16.954 Å, β = 90.30 °
Nd ×2 at 0.8552 0.4781 0.9932; neighbours 7 O at 2.30–2.55 Å
Nd ×2 at 0.3553 0.0210 0.5072; neighbours 7 O at 2.30–2.55 Å
P ×2 at 0.1425 0.6815 0.8368; neighbours 1 H at 1.38 Å, 3 O at 1.50–1.58 Å
P ×2 at 0.6436 0.8148 0.6640; neighbours 1 H at 1.38 Å, 3 O at 1.50–1.58 Å
P ×2 at 0.8176 0.0262 0.4651; neighbours 1 H at 1.39 Å, 3 O at 1.50–1.54 Å
P ×2 at 0.3184 0.4734 0.0359; neighbours 1 H at 1.39 Å, 3 O at 1.50–1.54 Å
H ×2 at 0.3243 0.5851 0.8365; neighbours 1 P at 1.38 Å
H ×2 at 0.8247 0.9121 0.6664; neighbours 1 P at 1.38 Å
H ×2 at 0.8661 0.0678 0.3873; neighbours 1 P at 1.39 Å
H ×2 at 0.3687 0.4330 0.1138; neighbours 1 P at 1.39 Å
O ×2 at 0.9792 0.5521 0.8668; neighbours 1 P at 1.51 Å, 1 Nd at 2.36 Å
O ×2 at 0.4800 0.9445 0.6338; neighbours 1 P at 1.51 Å, 1 Nd at 2.36 Å
O ×2 at 0.1727 0.8694 0.8767; neighbours 1 P at 1.50 Å, 1 Nd at 2.34 Å
O ×2 at 0.6756 0.6287 0.6231; neighbours 1 P at 1.50 Å, 1 Nd at 2.34 Å
O ×2 at 0.0739 0.7144 0.7484; neighbours 1 P at 1.58 Å
O ×2 at 0.5734 0.7777 0.7517; neighbours 1 P at 1.58 Å
O ×2 at 0.0091 0.9991 0.5116; neighbours 1 P at 1.50 Å, 1 Nd at 2.30 Å
O ×2 at 0.5088 0.5000 0.9894; neighbours 1 P at 1.50 Å, 1 Nd at 2.30 Å
O ×2 at 0.6775 0.8522 0.4647; neighbours 1 P at 1.54 Å, 2 Nd at 2.39–2.55 Å
O ×2 at 0.1782 0.6474 0.0358; neighbours 1 P at 1.54 Å, 2 Nd at 2.39–2.55 Å
O ×2 at 0.3157 0.6875 0.5036; neighbours 1 P at 1.54 Å, 2 Nd at 2.37–2.49 Å
O ×2 at 0.8156 0.8116 0.9953; neighbours 1 P at 1.54 Å, 2 Nd at 2.37–2.49 Å
O ×2 at 0.4359 0.3193 0.7317; neighbours 1 O at 1.21 Å
O ×2 at 0.9860 0.1806 0.7583; neighbours 1 O at 1.21 Å
O ×2 at 0.9368 0.2886 0.7064; neighbours 1 O at 1.21 Å
O ×2 at 0.4944 0.2337 0.7890; neighbours 1 O at 1.21 Å
Volume 198.3 Å³ per formula unit, formation energy -23.34 eV per formula unit

### Nd2WH5P3O9
Space group P2_1/c (No. 14), 80 atoms in the conventional cell
Cell: a = 9.738 Å, b = 8.764 Å, c = 12.861 Å, β = 114.41 °
Nd ×4 at 0.3042 0.9539 0.2541; neighbours 1 H at 2.10 Å, 7 O at 2.26–2.57 Å
Nd ×4 at 0.0776 0.8041 0.4596; neighbours 8 O at 2.29–2.66 Å
P ×4 at 0.0394 0.4220 0.3334; neighbours 1 H at 1.38 Å, 3 O at 1.50–1.54 Å
P ×4 at 0.2652 0.3026 0.0857; neighbours 1 H at 1.39 Å, 3 O at 1.53 Å
P ×4 at 0.4341 0.7362 0.0581; neighbours 1 H at 1.40 Å, 3 O at 1.50–1.57 Å
H ×4 at 0.3031 0.4728 0.3092; neighbours 1 W at 1.73 Å
H ×4 at 0.5577 0.5161 0.3282; neighbours 1 W at 1.71 Å, 1 Nd at 2.10 Å
H ×4 at 0.1510 0.3236 0.3339; neighbours 1 P at 1.38 Å
H ×4 at 0.2579 0.2318 0.9871; neighbours 1 P at 1.39 Å
H ×4 at 0.4976 0.8787 0.0569; neighbours 1 P at 1.40 Å
W ×4 at 0.4246 0.6277 0.3459; neighbours 2 H at 1.71–1.73 Å, 2 O at 2.25 Å
O ×4 at 0.5665 0.8334 0.3484; neighbours 1 P at 1.53 Å, 1 W at 2.26 Å, 1 Nd at 2.56 Å
O ×4 at 0.1074 0.5667 0.3967; neighbours 1 P at 1.50 Å, 1 Nd at 2.29 Å
O ×4 at 0.1947 0.1924 0.1431; neighbours 1 P at 1.54 Å, 2 Nd at 2.51–2.62 Å
O ×4 at 0.1576 0.4402 0.0464; neighbours 1 P at 1.54 Å, 2 Nd at 2.48–2.56 Å
O ×4 at 0.3244 0.7524 0.1154; neighbours 1 P at 1.53 Å, 2 Nd at 2.46–2.57 Å
O ×4 at 0.3318 0.8003 0.4295; neighbours 1 P at 1.57 Å, 1 W at 2.25 Å, 2 Nd at 2.54–2.66 Å
O ×4 at 0.0574 0.8396 0.1143; neighbours 1 P at 1.54 Å, 2 Nd at 2.43–2.54 Å
O ×4 at 0.0674 0.9489 0.2929; neighbours 1 P at 1.54 Å, 2 Nd at 2.46–2.55 Å
O ×4 at 0.5612 0.6255 0.1105; neighbours 1 P at 1.50 Å, 1 Nd at 2.26 Å
Volume 249.9 Å³ per formula unit, formation energy -36.02 eV per formula unit

### NdW2H2P2O6
Space group P2_12_12_1 (No. 19), 52 atoms in the conventional cell
Cell: a = 4.708 Å, b = 7.723 Å, c = 18.769 Å
Nd ×4 at 0.2348 0.1634 0.7286; neighbours 9 O at 2.32–3.07 Å, 1 H at 2.90 Å
P ×4 at 0.3063 0.4205 0.8874; neighbours 1 H at 1.41 Å, 3 O at 1.50–1.56 Å
P ×4 at 0.2623 0.5529 0.6701; neighbours 1 H at 1.39 Å, 3 O at 1.52–1.54 Å
H ×4 at 0.6033 0.4392 0.8885; neighbours 1 P at 1.41 Å, 1 Nd at 2.90 Å
H ×4 at 0.7447 0.1069 0.9006; neighbours 1 P at 1.39 Å
W ×4 at 0.7758 0.3180 0.5881; neighbours 3 O at 2.20–2.39 Å, 3 W at 2.36–2.75 Å
W ×4 at 0.2802 0.3541 0.5156; neighbours 1 O at 2.05 Å, 3 W at 2.36–2.75 Å
O ×4 at 0.2292 0.2612 0.8455; neighbours 1 P at 1.50 Å, 1 Nd at 2.32 Å
O ×4 at 0.2074 0.4122 0.9644; neighbours 1 P at 1.52 Å, 1 W at 2.05 Å
O ×4 at 0.2704 0.7072 0.7200; neighbours 1 P at 1.52 Å, 2 Nd at 2.54–2.59 Å
O ×4 at 0.6991 0.9164 0.1540; neighbours 1 P at 1.56 Å, 1 W at 2.20 Å, 2 Nd at 2.55–3.07 Å
O ×4 at 0.4903 0.9302 0.8138; neighbours 1 P at 1.53 Å, 1 W at 2.39 Å, 2 Nd at 2.56–2.69 Å
O ×4 at 0.0059 0.4386 0.6897; neighbours 1 P at 1.54 Å, 1 W at 2.38 Å, 2 Nd at 2.49–2.58 Å
Volume 170.6 Å³ per formula unit, formation energy -19.87 eV per formula unit

---

## Crystal structure (±5 kJ/mol per atom)

### NdRe3H6O15
Space group P2_1/c (No. 14), 100 atoms in the conventional cell
Cell: a = 7.462 Å, b = 13.471 Å, c = 13.034 Å, β = 102.95 °
Nd ×4 at 0.6845 0.1369 0.3228
Re ×4 at 0.2001 0.0088 0.3854
Re ×4 at 0.3210 0.3375 0.1878
Re ×4 at 0.2842 0.0541 0.0573
H ×4 at 0.8683 0.3356 0.3197
H ×4 at 0.0197 0.2822 0.3993
H ×4 at 0.4798 0.2189 0.4863
H ×4 at 0.6054 0.3041 0.4609
H ×4 at 0.7823 0.1265 0.1081
H ×4 at 0.9381 0.1892 0.1792
O ×4 at 0.0182 0.0915 0.3678
O ×4 at 0.2365 0.9570 0.5102
O ×4 at 0.3984 0.0646 0.3639
O ×4 at 0.1416 0.9146 0.2969
O ×4 at 0.2885 0.4599 0.2221
O ×4 at 0.5376 0.2968 0.2522
O ×4 at 0.1564 0.2613 0.2183
O ×4 at 0.3054 0.3329 0.0539
O ×4 at 0.4568 0.1026 0.1585
O ×4 at 0.2451 0.1341 0.9515
O ×4 at 0.3427 0.9371 0.0190
O ×4 at 0.0876 0.0454 0.1039
O ×4 at 0.8882 0.2823 0.3712
O ×4 at 0.5882 0.2326 0.4595
O ×4 at 0.8121 0.1670 0.1710
Volume 319.2 Å³ per formula unit, formation energy -4069 kJ/mol